Relaxed crystal structure (computed, ±3 kJ/mol per atom)

K3Na5V3Mo5O20
Space group P1 (No. 1), 144 atoms in the conventional cell
Cell: a = 11.003 Å, b = 11.216 Å, c = 16.722 Å, α = 70.45 °, β = 70.87 °, γ = 89.71 °
K: neighbours 9 to 10 O at 2.42–3.48 Å
Na: neighbours 7 to 9 O at 2.17–3.04 Å
V: neighbours 4 O at 1.74–1.88 Å, 0 to 1 Mo at 2.83 Å
Mo: neighbours 4 to 6 O at 1.82–2.19 Å, 0 to 1 Mo at 2.51 Å, 0 to 1 V at 2.83 Å
O: neighbours 0 to 2 Mo at 1.82–2.19 Å, 0 to 4 Na at 2.17–3.04 Å, 0 to 4 K at 2.42–3.48 Å, 0 to 2 V at 1.74–1.88 Å
Volume 456.1 Å³ per formula unit, formation energy -7168 kJ/mol

---

Ba2CdOsO6
Space group Fm-3m (No. 225), 40 atoms in the conventional cell
Cell: a = 8.279 Å
Ba ×8 at 0.7500 0.2500 0.2500; neighbours 12 O at 2.93 Å
Cd ×4 at 0.0000 0.5000 0.5000; neighbours 6 O at 2.23 Å
Os ×4 at 0.0000 0.0000 0.5000; neighbours 6 O at 1.91 Å
O ×24 at 0.7312 0.5000 0.5000; neighbours 1 Os at 1.91 Å, 1 Cd at 2.23 Å, 4 Ba at 2.93 Å
Volume 141.9 Å³ per formula unit, formation energy -1998 kJ/mol